Relaxed crystal structures (calculated, ±0.04 eV per atom)

Na6P6TeO30
Space group P3 (No. 143), 86 atoms in the conventional cell
Cell: a = 10.532 Å, c = 11.065 Å
Na ×3 at 0.3190 0.8680 0.7456; neighbours 7 O at 2.44–2.90 Å
Na ×3 at 0.0059 0.7967 0.2487; neighbours 7 O at 2.45–2.83 Å
Na ×3 at 0.9665 0.6614 0.7474; neighbours 6 O at 2.32–2.68 Å
Na ×3 at 0.3529 0.9881 0.2480; neighbours 8 O at 2.31–3.00 Å
Te ×1 at 0.6667 0.3333 0.4688; neighbours 6 O at 1.89–1.97 Å
Te ×1 at 0.6667 0.3333 0.0193; neighbours 6 O at 1.92–1.97 Å
P ×3 at 0.3349 0.5082 0.0028; neighbours 4 O at 1.48–1.61 Å
P ×3 at 0.9970 0.1575 0.5042; neighbours 4 O at 1.48–1.61 Å
P ×3 at 0.9957 0.1564 0.9916; neighbours 4 O at 1.48–1.61 Å
P ×3 at 0.3404 0.5108 0.4920; neighbours 4 O at 1.48–1.61 Å
O ×3 at 0.5147 0.8585 0.6239; neighbours 1 P at 1.49 Å, 3 Na at 2.32–2.51 Å
O ×3 at 0.8208 0.8155 0.1238; neighbours 1 P at 1.48 Å, 3 Na at 2.32–2.48 Å
O ×3 at 0.8191 0.8161 0.3718; neighbours 1 P at 1.49 Å, 3 Na at 2.31–2.48 Å
O ×3 at 0.5174 0.8541 0.8709; neighbours 1 P at 1.49 Å, 3 Na at 2.32–2.57 Å
O ×3 at 0.4700 0.6676 0.0345; neighbours 2 P at 1.61 Å, 1 Na at 3.00 Å
O ×3 at 0.8626 0.9977 0.5372; neighbours 2 P at 1.61 Å
O ×3 at 0.8623 0.9966 0.9577; neighbours 2 P at 1.61 Å
O ×3 at 0.4721 0.6724 0.4607; neighbours 2 P at 1.61 Å, 1 Na at 3.00 Å
O ×3 at 0.3338 0.4030 0.0926; neighbours 1 P at 1.48 Å, 1 Na at 2.50 Å
O ×3 at 0.9949 0.2625 0.5922; neighbours 1 P at 1.48 Å, 1 Na at 2.46 Å
O ×3 at 0.9947 0.2630 0.9042; neighbours 1 P at 1.49 Å, 1 Na at 2.50 Å
O ×3 at 0.3426 0.4067 0.4031; neighbours 1 P at 1.48 Å, 1 Na at 2.52 Å
O ×3 at 0.5228 0.3466 0.9142; neighbours 1 Te at 1.97 Å, 1 Na at 2.55 Å
O ×3 at 0.8123 0.3196 0.3789; neighbours 1 Te at 1.89 Å, 1 Na at 2.40 Å
O ×3 at 0.8106 0.3202 0.1168; neighbours 1 Te at 1.92 Å, 1 Na at 2.41 Å
O ×3 at 0.5489 0.3440 0.6020; neighbours 1 Te at 1.97 Å, 1 Na at 2.60 Å
O ×3 at 0.8226 0.3198 0.8004; neighbours 2 Na at 2.68–2.90 Å
O ×3 at 0.5127 0.3468 0.2448; neighbours 2 Na at 2.75–2.83 Å
O ×3 at 0.9479 0.0942 0.7473; neighbours 1 Na at 2.41 Å
O ×3 at 0.3780 0.5699 0.2468; neighbours 1 Na at 2.41 Å
Volume 531.5 Å³ per formula unit, formation energy −54.72 eV per formula unit

---

Na3P2TeO14
Space group P1 (No. 1), 40 atoms in the conventional cell
Cell: a = 7.948 Å, b = 8.040 Å, c = 10.759 Å, α = 86.97 °, β = 89.76 °, γ = 60.58 °
Na ×1 at 0.5203 0.9283 0.2110; neighbours 6 O at 2.27–2.51 Å
Na ×1 at 0.5171 0.5252 0.2522; neighbours 6 O at 2.21–2.64 Å
Na ×1 at 0.9248 0.5325 0.2306; neighbours 6 O at 2.26–2.64 Å
Na ×1 at 0.4679 0.0635 0.7333; neighbours 6 O at 2.34–2.59 Å
Na ×1 at 0.0500 0.4655 0.7470; neighbours 6 O at 2.25–2.50 Å
Na ×1 at 0.4815 0.4540 0.7311; neighbours 6 O at 2.24–2.41 Å
Te ×1 at 0.0715 0.0336 0.3170; neighbours 5 O at 1.79–2.10 Å
Te ×1 at 0.9751 0.0034 0.7283; neighbours 6 O at 1.79–1.97 Å
P ×1 at 0.6367 0.6373 0.9649; neighbours 4 O at 1.48–1.64 Å
P ×1 at 0.3341 0.3644 0.0082; neighbours 4 O at 1.48–1.65 Å
P ×1 at 0.2709 0.3676 0.4750; neighbours 4 O at 1.46–1.64 Å
P ×1 at 0.6972 0.6628 0.5060; neighbours 4 O at 1.48–1.65 Å
O ×1 at 0.2388 0.8718 0.2107; neighbours 1 Te at 1.79 Å, 2 Na at 2.49–2.58 Å
O ×1 at 0.8733 0.2696 0.2819; neighbours 1 Te at 1.79 Å, 2 Na at 2.38–2.56 Å
O ×1 at 0.8947 0.9079 0.3189; neighbours 1 O at 1.31 Å, 1 Te at 2.10 Å
O ×1 at 0.0785 0.0850 0.8581; neighbours 1 Te at 1.92 Å
O ×1 at 0.0290 0.7553 0.7967; neighbours 1 Te at 1.93 Å, 1 Na at 2.34 Å
O ×1 at 0.7200 0.1419 0.7462; neighbours 1 Te at 1.79 Å, 2 Na at 2.28–2.38 Å
O ×1 at 0.9354 0.0112 0.5474; neighbours 1 O at 1.47 Å, 1 Te at 1.97 Å
O ×1 at 0.2030 0.7563 0.7217; neighbours 1 Te at 1.93 Å, 1 Na at 2.35 Å
O ×1 at 0.1088 0.1504 0.7199; neighbours 1 Te at 1.94 Å, 2 Na at 2.37–2.59 Å
O ×1 at 0.8533 0.8901 0.2039; neighbours 1 O at 1.31 Å, 2 Na at 2.51–2.64 Å
O ×1 at 0.2660 0.1186 0.3439; neighbours 1 O at 1.45 Å, 1 Te at 2.00 Å, 1 Na at 2.37 Å
O ×1 at 0.1256 0.9255 0.4886; neighbours 1 O at 1.47 Å, 1 Te at 1.95 Å
O ×1 at 0.6520 0.6500 0.1007; neighbours 1 P at 1.48 Å, 3 Na at 2.33–2.38 Å
O ×1 at 0.3274 0.3341 0.8746; neighbours 1 P at 1.48 Å, 3 Na at 2.33–2.50 Å
O ×1 at 0.3069 0.3678 0.6099; neighbours 1 P at 1.48 Å, 3 Na at 2.27–2.45 Å
O ×1 at 0.6559 0.6914 0.3704; neighbours 1 P at 1.48 Å, 3 Na at 2.32–2.50 Å
O ×1 at 0.5213 0.8256 0.8874; neighbours 1 P at 1.53 Å, 1 Na at 2.34 Å
O ×1 at 0.5516 0.4929 0.9409; neighbours 1 O at 1.47 Å, 1 P at 1.64 Å, 1 Na at 2.40 Å
O ×1 at 0.8135 0.5515 0.8856; neighbours 1 P at 1.51 Å, 1 Na at 2.25 Å
O ×1 at 0.4726 0.1905 0.0917; neighbours 1 P at 1.53 Å, 1 Na at 2.27 Å
O ×1 at 0.1561 0.4340 0.0862; neighbours 1 P at 1.51 Å, 1 Na at 2.26 Å
O ×1 at 0.3906 0.5338 0.0246; neighbours 1 O at 1.47 Å, 1 P at 1.65 Å, 1 Na at 2.64 Å
O ×1 at 0.2782 0.1629 0.4714; neighbours 1 O at 1.45 Å, 1 P at 1.62 Å
O ×1 at 0.3741 0.4066 0.3749; neighbours 1 P at 1.46 Å, 1 Na at 2.21 Å
O ×1 at 0.0443 0.5215 0.4379; neighbours 1 O at 1.47 Å, 1 P at 1.64 Å, 1 Na at 2.41 Å
O ×1 at 0.6638 0.8341 0.5796; neighbours 1 P at 1.53 Å, 1 Na at 2.46 Å
O ×1 at 0.9230 0.4935 0.5306; neighbours 1 O at 1.47 Å, 1 P at 1.65 Å, 1 Na at 2.50 Å
O ×1 at 0.5953 0.5881 0.5912; neighbours 1 P at 1.51 Å, 1 Na at 2.24 Å
Volume 298.9 Å³ per formula unit, formation energy −25.69 eV per formula unit

---

Na2ThP2O8
Space group P2_1/c (No. 14), 104 atoms in the conventional cell
Cell: a = 6.971 Å, b = 21.662 Å, c = 9.108 Å, β = 111.76 °
Na ×4 at 0.1558 0.0661 0.5371; neighbours 9 O at 2.40–3.03 Å
Na ×4 at 0.3631 0.4401 0.4466; neighbours 9 O at 2.35–3.01 Å
Na ×4 at 0.6525 0.3122 0.4667; neighbours 7 O at 2.31–2.80 Å
Na ×4 at 0.0974 0.6918 0.0519; neighbours 6 O at 2.36–2.97 Å
Th ×4 at 0.2211 0.9536 0.2441; neighbours 9 O at 2.29–2.86 Å
Th ×4 at 0.7212 0.6779 0.2793; neighbours 10 O at 2.33–3.09 Å
P ×4 at 0.8963 0.8198 0.1544; neighbours 4 O at 1.53–1.54 Å
P ×4 at 0.5242 0.6873 0.9074; neighbours 4 O at 1.53 Å
P ×4 at 0.4304 0.5527 0.1553; neighbours 4 O at 1.52–1.55 Å
P ×4 at 0.0752 0.9300 0.8653; neighbours 4 O at 1.52–1.56 Å
O ×4 at 0.2511 0.1722 0.4878; neighbours 1 P at 1.54 Å, 2 Na at 2.36–2.48 Å, 1 Th at 2.51 Å
O ×4 at 0.9061 0.5596 0.4375; neighbours 1 P at 1.56 Å, 1 Na at 2.47 Å, 3 Th at 2.78–2.99 Å
O ×4 at 0.4263 0.6322 0.8001; neighbours 1 P at 1.53 Å, 1 Th at 2.29 Å, 1 Na at 2.58 Å
O ×4 at 0.4502 0.6081 0.2631; neighbours 1 P at 1.52 Å, 1 Th at 2.38 Å, 1 Na at 2.69 Å
O ×4 at 0.5798 0.2995 0.9742; neighbours 1 P at 1.53 Å, 2 Na at 2.36–2.48 Å, 1 Th at 2.53 Å
O ×4 at 0.6747 0.6678 0.5378; neighbours 1 P at 1.54 Å, 2 Na at 2.31–2.36 Å, 1 Th at 2.50 Å
O ×4 at 0.7178 0.0690 0.9951; neighbours 1 P at 1.53 Å, 3 Na at 2.35–2.94 Å, 1 Th at 2.42 Å
O ×4 at 0.9428 0.4845 0.7463; neighbours 1 P at 1.53 Å, 1 Th at 2.36 Å, 3 Na at 2.74–2.91 Å
O ×4 at 0.5529 0.9915 0.2545; neighbours 1 P at 1.54 Å, 3 Na at 2.39–3.01 Å, 1 Th at 2.42 Å
O ×4 at 0.7692 0.0550 0.4911; neighbours 1 P at 1.53 Å, 1 Th at 2.40 Å, 2 Na at 2.58–2.70 Å
O ×4 at 0.0364 0.8686 0.7783; neighbours 1 P at 1.52 Å, 1 Th at 2.42 Å, 3 Na at 2.61–3.03 Å
O ×4 at 0.0148 0.6955 0.5461; neighbours 1 P at 1.54 Å, 2 Na at 2.37–2.51 Å, 1 Th at 2.56 Å
O ×4 at 0.9097 0.7333 0.7677; neighbours 1 P at 1.53 Å, 1 Th at 2.35 Å, 1 Na at 2.59 Å
O ×4 at 0.3767 0.4481 0.8907; neighbours 1 P at 1.55 Å, 1 Na at 2.40 Å, 2 Th at 2.53–3.09 Å
O ×4 at 0.9757 0.6209 0.7517; neighbours 1 P at 1.54 Å, 1 Th at 2.37 Å, 3 Na at 2.69–2.97 Å
O ×4 at 0.5061 0.7426 0.7991; neighbours 1 P at 1.53 Å, 1 Th at 2.33 Å, 1 Na at 2.55 Å
Volume 159.7 Å³ per formula unit, formation energy −39.13 eV per formula unit

---

NaTh2P3O12
Space group Cc (No. 9), 72 atoms in the conventional cell
Cell: a = 17.331 Å, b = 6.788 Å, c = 8.092 Å, β = 100.86 °
Na ×4 at 0.9644 0.3961 0.1187; neighbours 7 O at 2.37–3.04 Å
Th ×4 at 0.6554 0.4097 0.5313; neighbours 9 O at 2.32–2.53 Å
Th ×4 at 0.8501 0.0951 0.4582; neighbours 9 O at 2.35–2.65 Å
P ×4 at 0.6924 0.0845 0.1805; neighbours 4 O at 1.51–1.56 Å
P ×4 at 0.5004 0.3978 0.2565; neighbours 4 O at 1.53–1.55 Å
P ×4 at 0.8149 0.4135 0.8044; neighbours 4 O at 1.52–1.55 Å
O ×4 at 0.5192 0.3042 0.4312; neighbours 1 P at 1.53 Å, 1 Na at 2.37 Å, 1 Th at 2.45 Å
O ×4 at 0.7299 0.4568 0.8236; neighbours 1 P at 1.54 Å, 2 Th at 2.48–2.49 Å
O ×4 at 0.7790 0.0402 0.1662; neighbours 1 P at 1.56 Å, 2 Th at 2.44–2.48 Å
O ×4 at 0.8516 0.2480 0.9194; neighbours 1 P at 1.52 Å, 1 Th at 2.35 Å, 1 Na at 2.50 Å
O ×4 at 0.8019 0.3518 0.6167; neighbours 1 P at 1.55 Å, 2 Th at 2.40–2.53 Å
O ×4 at 0.6595 0.2511 0.0647; neighbours 1 P at 1.51 Å, 1 Th at 2.32 Å
O ×4 at 0.8674 0.5947 0.8303; neighbours 1 P at 1.52 Å, 1 Th at 2.39 Å, 2 Na at 2.62–2.93 Å
O ×4 at 0.9722 0.7551 0.1119; neighbours 1 P at 1.53 Å, 1 Na at 2.44 Å, 1 Th at 2.46 Å
O ×4 at 0.9328 0.0500 0.2409; neighbours 1 P at 1.55 Å, 2 Th at 2.49–2.65 Å, 1 Na at 2.65 Å
O ×4 at 0.6422 0.9004 0.1548; neighbours 1 P at 1.51 Å, 1 Th at 2.36 Å, 1 Na at 3.04 Å
O ×4 at 0.5780 0.5037 0.2453; neighbours 1 P at 1.54 Å, 2 Th at 2.45–2.53 Å
O ×4 at 0.7057 0.1508 0.3681; neighbours 1 P at 1.56 Å, 2 Th at 2.45–2.50 Å
Volume 233.8 Å³ per formula unit, formation energy −58.09 eV per formula unit

---

Na2ThP2O8
Space group C2/c (No. 15), 104 atoms in the conventional cell
Cell: a = 7.012 Å, b = 21.636 Å, c = 9.042 Å, β = 111.21 °
Na ×8 at 0.6070 0.6889 0.9560; neighbours 9 O at 2.41–2.99 Å
Na ×8 at 0.1260 0.5625 0.4948; neighbours 8 O at 2.35–2.96 Å
Th ×4 at 0.5000 0.5732 0.2500; neighbours 10 O at 2.34–2.99 Å
Th ×4 at 0.0000 0.7037 0.7500; neighbours 10 O at 2.32–3.18 Å
P ×8 at 0.3142 0.5661 0.8755; neighbours 4 O at 1.53 Å
P ×8 at 0.1788 0.6893 0.1497; neighbours 4 O at 1.52–1.56 Å
O ×8 at 0.2948 0.9474 0.0081; neighbours 1 P at 1.54 Å, 2 Na at 2.38–2.55 Å, 1 Th at 2.54 Å
O ×8 at 0.7993 0.9893 0.2672; neighbours 1 P at 1.53 Å, 1 Th at 2.34 Å, 1 Na at 2.58 Å
O ×8 at 0.9648 0.9188 0.0170; neighbours 1 P at 1.54 Å, 2 Na at 2.35–2.41 Å, 1 Th at 2.52 Å
O ×8 at 0.8021 0.7475 0.2476; neighbours 1 P at 1.54 Å, 1 Th at 2.37 Å, 3 Na at 2.56–2.80 Å
O ×8 at 0.7076 0.8690 0.7489; neighbours 1 P at 1.52 Å, 1 Th at 2.40 Å, 3 Na at 2.81–2.96 Å
O ×8 at 0.9764 0.6892 0.0077; neighbours 1 P at 1.53 Å, 1 Th at 2.42 Å, 3 Na at 2.46–2.83 Å
O ×8 at 0.7216 0.8780 0.2689; neighbours 1 P at 1.54 Å, 1 Th at 2.32 Å, 2 Na at 2.65–2.99 Å
O ×8 at 0.1419 0.8056 0.9125; neighbours 1 P at 1.56 Å, 1 Na at 2.44 Å, 3 Th at 2.64–3.18 Å
Volume 159.9 Å³ per formula unit, formation energy −39.12 eV per formula unit

---

Na4TiP2O9
Space group Pc (No. 7), 160 atoms in the conventional cell
Cell: a = 13.272 Å, b = 7.507 Å, c = 20.449 Å, β = 95.49 °
Na: neighbours 4 to 7 O at 2.18–3.02 Å
Ti: neighbours 6 O at 1.73–2.13 Å
P: neighbours 4 O at 1.51–1.57 Å
O: neighbours 0 to 1 P at 1.51–1.57 Å, 1 to 4 Na at 2.18–3.02 Å, 0 to 2 Ti at 1.73–2.13 Å
Volume 202.8 Å³ per formula unit, formation energy −43.12 eV per formula unit